Relaxed crystal structure (computed, ±0.05 eV/atom)

### VNiGa
Space group F-43m (No. 216), 12 atoms in the conventional cell
Cell: a = 5.695 Å
V ×4 at 0.2500 0.2500 0.7500
Ga ×4 at 0.0000 0.0000 0.0000
Ni ×4 at 0.5000 0.5000 0.5000
Volume 46.2 Å³ per formula unit, formation energy 0.346 eV/atom